Mg14YCd polymorphs (computed, ±7 meV/atom)

1) P-6m2, 370.7 Å³ per formula unit, relative energy 7 meV/atom; a = 6.457 Å, c = 10.267 Å
   Y: 12 Mg at 3.22 Å
   Mg: 10 to 12 Mg at 3.11–3.35 Å, 0 to 2 Y at 3.22 Å, 0 to 2 Cd at 3.11–3.23 Å
   Cd: 12 Mg at 3.11–3.23 Å
2) Amm2, 370.4 Å³ per formula unit, relative energy 0 meV/atom; a = 10.256 Å, b = 6.396 Å, c = 11.293 Å
   Y: 10 Mg at 3.19–3.26 Å, 2 Cd at 3.20 Å
   Mg: 8 to 12 Mg at 3.09–3.30 Å, 0 to 2 Cd at 3.07–3.42 Å, 0 to 2 Y at 3.19–3.26 Å
   Cd: 10 Mg at 3.07–3.42 Å, 2 Y at 3.20 Å

Mg6CdYO8 polymorphs

A) P4mm, 177.8 Å³ per formula unit, energy above the lowest 0 meV/atom; a = 4.264 Å, c = 9.779 Å
   Y: 6 O at 2.16–2.99 Å
   Mg: 5 to 6 O at 1.98–2.30 Å
   Cd: 5 O at 2.33–2.56 Å
   O: 1 to 6 Mg at 1.98–2.30 Å, 0 to 2 Y at 2.16–2.99 Å, 0 to 2 Cd at 2.33–2.56 Å
B) P4/mmm, 177.9 Å³ per formula unit, energy above the lowest 97 meV/atom; a = 4.442 Å, c = 9.017 Å
   Y: 6 O at 2.19–2.22 Å
   Mg: 6 O at 2.12–2.39 Å
   Cd: 6 O at 2.22–2.32 Å
   O: 0 to 2 Y at 2.19–2.22 Å, 4 to 6 Mg at 2.12–2.39 Å, 0 to 2 Cd at 2.22–2.32 Å

Crystal structures (±5 kJ/mol per atom)

Y13Cd58
Space group P6_3/mmc (No. 194), 142 atoms in the conventional cell
Cell: a = 15.455 Å, c = 15.213 Å
Y ×12 at 0.2066 0.7934 0.0519; neighbours 18 Cd at 3.28–4.11 Å
Y ×6 at 0.7443 0.8721 0.7500; neighbours 17 Cd at 3.16–4.17 Å
Y ×6 at 0.5445 0.4555 0.2500; neighbours 17 Cd at 3.20–3.99 Å
Y ×2 at 0.0000 0.0000 0.5000; neighbours 14 Cd at 3.04–3.80 Å
Cd ×12 at 0.0939 0.1878 0.1563; neighbours 6 Cd at 2.83–3.08 Å, 4 Y at 3.39–3.46 Å
Cd ×12 at 0.1970 0.1970 0.5000; neighbours 6 Cd at 2.81–3.04 Å, 5 Y at 3.04–4.17 Å
Cd ×24 at 0.9651 0.3286 0.1014; neighbours 7 Cd at 2.78–3.34 Å, 4 Y at 3.32–3.51 Å
Cd ×12 at 0.3995 0.7989 0.5522; neighbours 10 Cd at 2.81–3.49 Å, 3 Y at 3.34–3.36 Å
Cd ×12 at 0.1197 0.5599 0.1472; neighbours 10 Cd at 2.75–3.26 Å, 3 Y at 3.20–3.48 Å
Cd ×6 at 0.2677 0.5353 0.2500; neighbours 10 Cd at 2.81–3.04 Å, 2 Y at 3.43 Å
Cd ×12 at 0.7661 0.2339 0.3416; neighbours 6 Cd at 2.79–3.00 Å, 4 Y at 3.16–3.32 Å
Cd ×12 at 0.6416 0.7234 0.2500; neighbours 8 Cd at 2.78–3.26 Å, 4 Y at 3.41–3.63 Å
Cd ×4 at 0.3333 0.6667 0.0960; neighbours 9 Cd at 2.87–2.96 Å, 3 Y at 3.46 Å
Cd ×2 at 0.6667 0.3333 0.2500; neighbours 12 Cd at 3.00–3.49 Å, 3 Y at 3.27 Å
Cd ×6 at 0.0000 0.5000 0.0000; neighbours 8 Cd at 2.75–2.87 Å, 6 Y at 3.99–4.11 Å
Cd ×2 at 0.0000 0.0000 0.7500; neighbours 6 Cd at 2.89 Å, 5 Y at 3.42–3.80 Å
Volume 1573.5 Å³ per formula unit, formation energy -1618 kJ/mol

Mg4Si3
Space group P-1 (No. 2), 14 atoms in the conventional cell
Cell: a = 5.294 Å, b = 5.354 Å, c = 9.467 Å, α = 104.50 °, β = 101.74 °, γ = 92.50 °
Mg ×2 at 0.6702 0.1429 0.2911; neighbours 5 Si at 2.65–2.71 Å, 7 Mg at 3.03–3.20 Å
Mg ×2 at 0.2086 0.9746 0.4017; neighbours 6 Si at 2.88–3.15 Å, 7 Mg at 3.03–3.24 Å
Mg ×2 at 0.8428 0.6069 0.7951; neighbours 6 Si at 2.78–3.05 Å, 6 Mg at 3.02–3.24 Å
Mg ×2 at 0.6351 0.2612 0.9885; neighbours 5 Si at 2.73–2.94 Å, 6 Mg at 2.97–3.21 Å
Si ×2 at 0.9131 0.8596 0.0973; neighbours 7 Mg at 2.66–2.94 Å
Si ×2 at 0.6758 0.6416 0.2784; neighbours 8 Mg at 2.66–3.13 Å
Si ×1 at 0.5000 0.5000 0.5000; neighbours 2 Si at 2.65 Å, 6 Mg at 2.71–2.98 Å
Si ×1 at 0.0000 0.5000 0.5000; neighbours 2 Si at 2.65 Å, 8 Mg at 2.65–3.15 Å
Volume 126.5 Å³ per formula unit, formation energy 54 kJ/mol

LiFe5O8
Space group P1 (No. 1), 112 atoms in the conventional cell
Cell: a = 8.291 Å, b = 8.297 Å, c = 16.599 Å, α = 90.36 °, β = 90.25 °, γ = 90.11 °
Li: neighbours 6 O at 2.00–2.18 Å
Fe: neighbours 4 to 6 O at 1.81–2.15 Å
O: neighbours 2 to 4 Fe at 1.81–2.15 Å, 0 to 2 Li at 2.00–2.18 Å
Volume 142.7 Å³ per formula unit, formation energy -2413 kJ/mol

Crystal structures (±1.2 kcal/mol per atom)

Zn3Cd
Space group I4/mmm (No. 139), 8 atoms in the conventional cell
Cell: a = 4.051 Å, c = 8.085 Å
Zn ×4 at 0.5000 0.0000 0.7500; neighbours 4 Cd at 2.86 Å, 8 Zn at 2.86 Å
Zn ×2 at 0.5000 0.5000 0.0000; neighbours 8 Zn at 2.86 Å, 4 Cd at 2.86 Å
Cd ×2 at 0.0000 0.0000 0.0000; neighbours 12 Zn at 2.86 Å
Volume 66.3 Å³ per formula unit, formation energy 7 kcal/mol
Same arrangement of atoms: Pr3Dy, Ba3Ac, Pm3Gd, Ce3Eu

LiFe2B2O6
Space group P1 (No. 1), 44 atoms in the conventional cell
Cell: a = 5.180 Å, b = 8.963 Å, c = 11.055 Å, α = 113.04 °, β = 103.40 °, γ = 90.43 °
Li ×1 at 0.6694 0.0076 0.6532; neighbours 4 O at 1.84–2.07 Å
Li ×1 at 0.3868 0.7380 0.1423; neighbours 4 O at 1.89–2.03 Å
Li ×1 at 0.1016 0.7634 0.8675; neighbours 5 O at 1.89–2.37 Å
Li ×1 at 0.1235 0.4663 0.5895; neighbours 4 O at 1.92–2.03 Å
Fe ×1 at 0.6497 0.6541 0.6184; neighbours 5 O at 1.95–2.14 Å
Fe ×1 at 0.3732 0.0655 0.1270; neighbours 5 O at 1.97–2.16 Å
Fe ×1 at 0.8551 0.8487 0.3710; neighbours 5 O at 1.87–2.11 Å
Fe ×1 at 0.1133 0.4255 0.8653; neighbours 5 O at 1.96–2.18 Å
Fe ×1 at 0.8823 0.5503 0.1139; neighbours 5 O at 1.83–2.11 Å
Fe ×1 at 0.1625 0.1476 0.6158; neighbours 5 O at 1.92–2.15 Å
Fe ×1 at 0.3510 0.3486 0.3655; neighbours 5 O at 1.88–2.13 Å
Fe ×1 at 0.6022 0.9399 0.8774; neighbours 5 O at 1.84–2.16 Å
B ×1 at 0.6525 0.3118 0.6167; neighbours 3 O at 1.35–1.40 Å
B ×1 at 0.3928 0.3991 0.1248; neighbours 3 O at 1.35–1.40 Å
B ×1 at 0.8532 0.1876 0.3724; neighbours 3 O at 1.36–1.38 Å
B ×1 at 0.0992 0.0932 0.8630; neighbours 3 O at 1.36–1.40 Å
B ×1 at 0.1456 0.8136 0.6236; neighbours 3 O at 1.36–1.40 Å
B ×1 at 0.8826 0.8825 0.1138; neighbours 3 O at 1.36–1.41 Å
B ×1 at 0.3441 0.6806 0.3622; neighbours 3 O at 1.36–1.39 Å
B ×1 at 0.6045 0.6120 0.8749; neighbours 3 O at 1.35–1.41 Å
O ×1 at 0.1391 0.8771 0.1045; neighbours 1 B at 1.36 Å, 2 Li at 1.89–2.37 Å, 1 Fe at 1.97 Å
O ×1 at 0.2764 0.2941 0.1657; neighbours 1 B at 1.38 Å, 2 Fe at 2.01 Å
O ×1 at 0.2346 0.5064 0.0860; neighbours 1 B at 1.40 Å, 2 Fe at 1.94–2.18 Å, 1 Li at 2.01 Å
O ×1 at 0.4908 0.7928 0.3443; neighbours 1 B at 1.36 Å, 1 Fe at 1.87 Å, 1 Li at 2.03 Å
O ×1 at 0.4616 0.5753 0.4151; neighbours 1 B at 1.37 Å, 2 Fe at 1.93–2.06 Å
O ×1 at 0.5785 0.1763 0.3321; neighbours 1 B at 1.38 Å, 2 Fe at 1.92–2.09 Å
O ×1 at 0.9294 0.3395 0.6512; neighbours 1 B at 1.39 Å, 1 Li at 1.92 Å, 2 Fe at 2.07–2.15 Å
O ×1 at 0.6522 0.4030 0.1242; neighbours 1 B at 1.35 Å, 1 Fe at 1.83 Å
O ×1 at 0.7687 0.7770 0.1585; neighbours 1 B at 1.41 Å, 1 Li at 1.96 Å, 2 Fe at 2.02–2.11 Å
O ×1 at 0.9864 0.9127 0.5737; neighbours 1 B at 1.40 Å, 2 Fe at 2.02–2.12 Å, 1 Li at 2.07 Å
O ×1 at 0.0333 0.6881 0.6405; neighbours 1 B at 1.36 Å, 2 Li at 1.94–2.27 Å, 1 Fe at 1.95 Å
O ×1 at 0.7176 0.9832 0.0731; neighbours 1 B at 1.38 Å, 2 Fe at 1.98–2.06 Å
O ×1 at 0.2573 0.9912 0.9093; neighbours 1 B at 1.40 Å, 2 Fe at 1.92–2.16 Å, 1 Li at 2.02 Å
O ×1 at 0.0092 0.3201 0.3884; neighbours 1 B at 1.36 Å, 1 Fe at 1.88 Å, 1 Li at 2.03 Å
O ×1 at 0.9702 0.0648 0.4041; neighbours 1 B at 1.38 Å, 2 Fe at 1.89–2.14 Å
O ×1 at 0.2074 0.2030 0.8273; neighbours 1 B at 1.36 Å, 2 Fe at 1.96–2.15 Å
O ×1 at 0.3443 0.6100 0.8761; neighbours 1 B at 1.35 Å, 1 Li at 1.89 Å, 1 Fe at 1.98 Å
O ×1 at 0.0674 0.6691 0.3232; neighbours 1 B at 1.39 Å, 2 Fe at 1.93–2.11 Å
O ×1 at 0.4205 0.8501 0.6618; neighbours 1 B at 1.39 Å, 1 Li at 1.95 Å, 2 Fe at 2.09–2.16 Å
O ×1 at 0.5025 0.4227 0.5787; neighbours 1 B at 1.40 Å, 1 Li at 2.03 Å, 2 Fe at 2.05–2.13 Å
O ×1 at 0.5305 0.1787 0.6180; neighbours 1 B at 1.35 Å, 1 Li at 1.84 Å, 1 Fe at 1.92 Å
O ×1 at 0.7775 0.5176 0.9196; neighbours 1 B at 1.38 Å, 2 Fe at 1.99–2.05 Å
O ×1 at 0.7140 0.7217 0.8325; neighbours 1 B at 1.41 Å, 2 Fe at 1.95–2.14 Å, 1 Li at 1.96 Å
O ×1 at 0.8309 0.0709 0.8456; neighbours 1 B at 1.36 Å, 1 Fe at 1.84 Å, 1 Li at 1.94 Å
Volume 114.2 Å³ per formula unit, formation energy −554 kcal/mol

Mg6ZnCdO8 polymorphs (±2 kcal/mol)

A) P4/mmm, 157.4 Å³ per formula unit, relative energy 0.0 kcal/mol; a = 4.292 Å, c = 8.542 Å
   Mg: 6 O at 2.00–2.18 Å
   Zn: 6 O at 2.15 Å
   Cd: 6 O at 2.15–2.27 Å
   O: 2 to 6 Mg at 2.00–2.18 Å, 0 to 2 Zn at 2.15 Å, 0 to 2 Cd at 2.15–2.27 Å
B) P4/mmm, 157.7 Å³ per formula unit, relative energy 1.1 kcal/mol; a = 4.298 Å, c = 8.536 Å
   Mg: 6 O at 2.08–2.19 Å
   Zn: 6 O at 2.01–2.15 Å
   Cd: 6 O at 2.15–2.25 Å
   O: 0 to 2 Zn at 2.01–2.15 Å, 4 to 6 Mg at 2.08–2.19 Å, 0 to 2 Cd at 2.15–2.25 Å

Zn4CdS5 polymorphs (±6 kJ/mol)

a) R-3m, 168.6 Å³ per formula unit, energy above the lowest 215.6 kJ/mol; a = 3.620 Å, c = 44.566 Å
   Zn: 6 S at 2.53–2.54 Å
   Cd: 6 S at 2.67 Å
   S: 3 to 6 Zn at 2.53–2.54 Å, 0 to 3 Cd at 2.67 Å
b) P3m1, 206.3 Å³ per formula unit, energy above the lowest 0.0 kJ/mol; a = 3.865 Å, c = 31.883 Å
   Zn: 4 S at 2.33–2.36 Å
   Cd: 4 S at 2.47–2.51 Å
   S: 1 to 4 Zn at 2.33–2.36 Å, 0 to 3 Cd at 2.47–2.51 Å

Mg6ZnCd polymorphs (±7 meV/atom)

a) Amm2, 167.7 Å³ per formula unit, relative energy 0 meV/atom; a = 4.977 Å, b = 6.343 Å, c = 10.623 Å
   Mg (0.000, 0.750, 0.086): 2 Zn at 3.06–3.13 Å, 8 Mg at 3.08–3.17 Å, 2 Cd at 3.09 Å
   Mg (0.500, 0.755, 0.913): 8 Mg at 3.03–3.23 Å, 2 Zn at 3.06 Å, 2 Cd at 3.08 Å
   Mg (0.500, 0.500, 0.169): 10 Mg at 3.03–3.17 Å, 2 Zn at 3.03 Å
   Mg (0.500, 0.500, 0.667): 2 Cd at 3.06 Å, 10 Mg at 3.07–3.17 Å
   Zn (0.000, 0.500, 0.332): 10 Mg at 3.03–3.13 Å, 2 Cd at 3.17 Å
   Cd (0.000, 0.500, 0.835): 10 Mg at 3.06–3.10 Å, 2 Zn at 3.17 Å

b) Amm2, 167.9 Å³ per formula unit, relative energy 1 meV/atom; a = 5.052 Å, b = 6.199 Å, c = 10.721 Å
   Mg (0.000, 0.252, 0.087): 2 Zn at 3.04–3.15 Å, 2 Cd at 3.06 Å, 8 Mg at 3.07–3.16 Å
   Mg (0.000, 0.500, 0.834): 10 Mg at 3.07–3.12 Å, 2 Zn at 3.10 Å
   Mg (0.500, 0.244, 0.910): 8 Mg at 3.03–3.17 Å, 2 Zn at 3.03 Å, 2 Cd at 3.06–3.13 Å
   Mg (0.500, 0.500, 0.665): 10 Mg at 3.07–3.12 Å, 2 Cd at 3.10 Å
   Zn (0.000, 0.500, 0.344): 10 Mg at 3.03–3.15 Å, 2 Cd at 3.19 Å
   Cd (0.500, 0.500, 0.162): 10 Mg at 3.06–3.13 Å, 2 Zn at 3.19 Å

LiZnCd2 polymorphs (±3 kJ/mol)

a) F222, 70.7 Å³ per formula unit, relative energy 12.6 kJ/mol; a = 6.550 Å, b = 6.561 Å, c = 6.583 Å
   Li (0.000, 0.500, 0.000): 4 Zn at 2.84 Å, 10 Cd at 2.84–3.29 Å
   Zn (0.750, 0.250, 0.750): 4 Li at 2.84 Å, 10 Cd at 2.84–3.29 Å
   Cd (0.500, 0.500, 0.000): 4 Cd at 2.84 Å, 4 Zn at 2.84 Å, 6 Li at 3.27–3.29 Å
   Cd (0.250, 0.250, 0.750): 4 Cd at 2.84 Å, 4 Li at 2.84 Å, 6 Zn at 3.27–3.29 Å
b) Fm-3m, 69.0 Å³ per formula unit, relative energy 0.0 kJ/mol; a = 6.510 Å
   Li (0.000, 0.000, 0.000): 8 Cd at 2.82 Å
   Zn (0.000, 0.500, 0.000): 8 Cd at 2.82 Å
   Cd (0.250, 0.250, 0.250): 4 Zn at 2.82 Å, 4 Li at 2.82 Å, 6 Cd at 3.25 Å